# Crystal structures (calculated, machine-learned potential, ±0.7 kcal/mol per atom)

### Li3Nd2B3O9
Space group P2_1/c (No. 14), 68 atoms in the conventional cell
Cell: a = 5.720 Å, b = 14.040 Å, c = 9.271 Å, β = 112.96 °
Li ×4 at 0.0750 0.6657 0.5047; neighbours 4 O at 1.95–2.10 Å
Li ×4 at 0.5509 0.8880 0.2089; neighbours 5 O at 1.98–2.28 Å
Li ×4 at 0.9155 0.7154 0.7088; neighbours 4 O at 1.90–2.08 Å
Nd ×4 at 0.8461 0.5024 0.1593; neighbours 9 O at 2.39–2.85 Å
Nd ×4 at 0.4411 0.6639 0.3086; neighbours 9 O at 2.39–2.73 Å
B ×4 at 0.2366 0.0148 0.9863; neighbours 3 O at 1.37 Å
B ×4 at 0.3869 0.8231 0.4822; neighbours 3 O at 1.37 Å
B ×4 at 0.8838 0.8367 0.4718; neighbours 3 O at 1.37 Å
O ×4 at 0.8103 0.8971 0.0817; neighbours 1 B at 1.37 Å, 3 Li at 1.92–2.23 Å, 2 Nd at 2.73–2.85 Å
O ×4 at 0.3485 0.4931 0.6468; neighbours 1 B at 1.38 Å, 1 Li at 1.98 Å, 2 Nd at 2.46 Å
O ×4 at 0.9937 0.8316 0.6324; neighbours 1 B at 1.37 Å, 1 Li at 1.90 Å, 2 Nd at 2.44–2.52 Å
O ×4 at 0.8352 0.9262 0.4064; neighbours 1 B at 1.38 Å, 1 Li at 1.99 Å, 2 Nd at 2.39–2.53 Å
O ×4 at 0.8189 0.7573 0.3786; neighbours 1 B at 1.37 Å, 2 Li at 1.90–1.96 Å, 1 Nd at 2.39 Å
O ×4 at 0.4533 0.9059 0.5690; neighbours 1 B at 1.38 Å, 3 Nd at 2.44–2.53 Å
O ×4 at 0.4092 0.7371 0.5553; neighbours 1 B at 1.37 Å, 2 Li at 2.04–2.21 Å, 2 Nd at 2.58–2.67 Å
O ×4 at 0.1724 0.5656 0.3940; neighbours 1 B at 1.38 Å, 1 Li at 1.95 Å, 2 Nd at 2.42 Å
O ×4 at 0.2886 0.8304 0.3212; neighbours 1 B at 1.38 Å, 2 Li at 2.08–2.28 Å, 2 Nd at 2.51–2.56 Å
Volume 171.4 Å³ per formula unit, formation energy -1192 kcal/mol

---

### Eu2AlNO3
Space group I4mm (No. 107), 14 atoms in the conventional cell
Cell: a = 3.645 Å, c = 12.237 Å
Eu ×2 at 0.5000 0.5000 0.9813; neighbours 5 O at 2.28–2.60 Å, 4 N at 2.59 Å
Eu ×2 at 0.5000 0.5000 0.6916; neighbours 1 N at 2.28 Å, 8 O at 2.49–2.59 Å
Al ×2 at 0.0000 0.0000 0.8414; neighbours 5 O at 1.83–2.12 Å, 1 N at 2.01 Å
N ×2 at 0.5000 0.5000 0.5056; neighbours 1 Al at 2.01 Å, 5 Eu at 2.28–2.59 Å
O ×4 at 0.0000 0.5000 0.8298; neighbours 2 Al at 1.83 Å, 4 Eu at 2.49–2.60 Å
O ×2 at 0.0000 0.0000 0.6680; neighbours 1 Al at 2.12 Å, 5 Eu at 2.28–2.59 Å
Volume 81.3 Å³ per formula unit, formation energy -464 kcal/mol